Relaxed crystal structures (computed, ±0.05 eV per atom)

### MnH6S4O18
Space group Pna2_1 (No. 33), 116 atoms in the conventional cell
Cell: a = 9.797 Å, b = 6.927 Å, c = 20.590 Å
Mn ×4; neighbours 6 O at 1.87–1.93 Å
H ×4; neighbours 1 O at 0.99 Å
H ×4; neighbours 1 O at 1.01 Å
H ×4; neighbours 1 O at 0.98 Å
H ×4; neighbours 1 O at 0.99 Å
H ×4; neighbours 1 O at 0.99 Å
H ×4; neighbours 1 O at 0.99 Å
S ×4; neighbours 4 O at 1.43–1.52 Å
S ×4; neighbours 4 O at 1.43–1.53 Å
S ×4; neighbours 4 O at 1.43–1.53 Å
S ×4; neighbours 4 O at 1.43–1.53 Å
O ×4; neighbours 1 S at 1.45 Å
O ×4; neighbours 1 S at 1.44 Å
O ×4; neighbours 2 H at 0.98 Å, 1 Mn at 1.93 Å
O ×4; neighbours 2 H at 0.99–1.01 Å, 1 Mn at 1.91 Å
O ×4; neighbours 1 S at 1.48 Å
O ×4; neighbours 1 S at 1.47 Å
O ×4; neighbours 1 S at 1.43 Å
O ×4; neighbours 1 S at 1.43 Å
O ×4; neighbours 1 S at 1.46 Å
O ×4; neighbours 1 S at 1.46 Å
O ×4; neighbours 1 S at 1.43 Å
O ×4; neighbours 1 S at 1.43 Å
O ×4; neighbours 1 H at 0.99 Å, 1 S at 1.53 Å
O ×4; neighbours 1 H at 0.99 Å, 1 S at 1.53 Å
O ×4; neighbours 1 S at 1.52 Å, 1 Mn at 1.87 Å
O ×4; neighbours 1 S at 1.51 Å, 1 Mn at 1.90 Å
O ×4; neighbours 1 S at 1.53 Å, 1 Mn at 1.88 Å
O ×4; neighbours 1 S at 1.52 Å, 1 Mn at 1.87 Å
Volume 349.3 Å³ per formula unit, formation energy -34.40 eV per formula unit

---

### MnH4S2O12
Space group Pnma (No. 62), 76 atoms in the conventional cell
Cell: a = 9.335 Å, b = 16.690 Å, c = 5.283 Å
Mn ×4; neighbours 6 O at 1.70–1.97 Å
H ×8; neighbours 1 O at 0.99 Å
H ×8; neighbours 1 O at 0.98 Å
S ×8; neighbours 4 O at 1.43–1.52 Å
O ×8; neighbours 1 S at 1.46 Å
O ×8; neighbours 1 S at 1.43 Å
O ×8; neighbours 1 S at 1.50 Å, 1 Mn at 1.97 Å
O ×8; neighbours 1 Mn at 1.70 Å
O ×8; neighbours 1 S at 1.52 Å, 1 Mn at 1.89 Å
O ×4; neighbours 2 H at 0.99 Å
O ×4; neighbours 2 H at 0.98 Å
Volume 205.8 Å³ per formula unit, formation energy -17.83 eV per formula unit

---

### MnH6SO7
Space group Pbca (No. 61), 120 atoms in the conventional cell
Cell: a = 10.185 Å, b = 10.192 Å, c = 10.837 Å
Mn ×8; neighbours 6 O at 2.12–2.20 Å
H ×8; neighbours 1 O at 0.97 Å
H ×8; neighbours 1 O at 0.97 Å
H ×8; neighbours 1 O at 0.98 Å
H ×8; neighbours 1 O at 0.98 Å
H ×8; neighbours 1 O at 0.98 Å
H ×8; neighbours 1 O at 0.97 Å
S ×8; neighbours 4 O at 1.45–1.50 Å
O ×8; neighbours 1 S at 1.48 Å, 1 Mn at 2.15 Å
O ×8; neighbours 1 S at 1.47 Å, 1 Mn at 2.12 Å
O ×8; neighbours 1 S at 1.45 Å
O ×8; neighbours 1 S at 1.50 Å, 1 Mn at 2.20 Å
O ×8; neighbours 2 H at 0.97 Å, 1 Mn at 2.20 Å
O ×8; neighbours 2 H at 0.98 Å, 1 Mn at 2.17 Å
O ×8; neighbours 2 H at 0.97 Å, 1 Mn at 2.19 Å
Volume 140.6 Å³ per formula unit, formation energy -21.30 eV per formula unit

---

### MnH2S2O8
Space group P2_1/c (No. 14), 26 atoms in the conventional cell
Cell: a = 4.998 Å, b = 8.427 Å, c = 8.153 Å, β = 116.82 °
Mn ×2; neighbours 6 O at 2.14–2.18 Å
H ×4; neighbours 1 O at 0.99 Å
S ×4; neighbours 4 O at 1.45–1.55 Å
O ×4; neighbours 1 H at 0.99 Å, 1 S at 1.55 Å
O ×4; neighbours 1 S at 1.45 Å, 1 Mn at 2.14 Å
O ×4; neighbours 1 S at 1.45 Å, 1 Mn at 2.15 Å
O ×4; neighbours 1 S at 1.46 Å, 1 Mn at 2.18 Å
Volume 153.2 Å³ per formula unit, formation energy -20.50 eV per formula unit

---

### MnH4S2O9
Space group P2_1/c (No. 14), 64 atoms in the conventional cell
Cell: a = 8.634 Å, b = 4.990 Å, c = 16.336 Å, β = 110.14 °
Mn ×4; neighbours 6 O at 2.15–2.17 Å
H ×4; neighbours 1 O at 1.00 Å
H ×4; neighbours 1 O at 1.00 Å
H ×4; neighbours 1 O at 0.97 Å
H ×4; neighbours 1 O at 0.97 Å
S ×4; neighbours 4 O at 1.45–1.55 Å
S ×4; neighbours 4 O at 1.45–1.56 Å
O ×4; neighbours 1 S at 1.45 Å, 1 Mn at 2.15 Å
O ×4; neighbours 1 S at 1.46 Å, 1 Mn at 2.17 Å
O ×4; neighbours 1 S at 1.46 Å, 1 Mn at 2.17 Å
O ×4; neighbours 1 H at 1.00 Å, 1 S at 1.55 Å
O ×4; neighbours 1 S at 1.45 Å, 1 Mn at 2.16 Å
O ×4; neighbours 1 S at 1.46 Å, 1 Mn at 2.16 Å
O ×4; neighbours 1 S at 1.45 Å, 1 Mn at 2.15 Å
O ×4; neighbours 1 H at 1.00 Å, 1 S at 1.56 Å
O ×4; neighbours 2 H at 0.97 Å
Volume 165.2 Å³ per formula unit, formation energy -24.12 eV per formula unit

---

### Mn5H8S3O16
Space group P2_1/m (No. 11), 64 atoms in the conventional cell
Cell: a = 7.523 Å, b = 8.516 Å, c = 10.796 Å, β = 101.19 °
Mn ×2; neighbours 5 O at 2.08–2.15 Å
Mn ×4; neighbours 6 O at 2.11–2.25 Å
Mn ×4; neighbours 6 O at 2.11–2.29 Å
H ×4; neighbours 1 O at 0.97 Å
H ×4; neighbours 1 O at 0.97 Å
H ×4; neighbours 1 O at 0.97 Å
H ×2; neighbours 1 O at 0.96 Å
H ×2; neighbours 1 O at 0.97 Å
S ×2; neighbours 3 O at 1.53 Å
S ×2; neighbours 3 O at 1.53 Å
S ×2; neighbours 4 O at 1.47 Å
O ×2; neighbours 1 S at 1.53 Å, 1 Mn at 2.14 Å
O ×4; neighbours 1 S at 1.54 Å, 2 Mn at 2.16–2.22 Å
O ×4; neighbours 1 S at 1.54 Å, 2 Mn at 2.13–2.25 Å
O ×2; neighbours 1 S at 1.53 Å, 2 Mn at 2.25 Å
O ×2; neighbours 1 S at 1.47 Å
O ×2; neighbours 1 S at 1.48 Å, 2 Mn at 2.29 Å
O ×4; neighbours 1 S at 1.47 Å, 1 Mn at 2.22 Å
O ×4; neighbours 2 H at 0.97 Å, 1 Mn at 2.15 Å
O ×4; neighbours 1 H at 0.97 Å, 3 Mn at 2.11–2.15 Å
O ×2; neighbours 1 H at 0.96 Å, 3 Mn at 2.11–2.15 Å
O ×2; neighbours 1 H at 0.97 Å, 3 Mn at 2.08–2.19 Å
Volume 339.3 Å³ per formula unit, formation energy -51.21 eV per formula unit


Relaxed crystal structure (±0.05 eV/atom)

MnH2SO4
Space group P2_1/c (No. 14), 32 atoms in the conventional cell
Cell: a = 4.829 Å, b = 11.910 Å, c = 7.450 Å, β = 127.39 °
Mn ×4 at 0.1619 0.2769 0.7973; neighbours 6 O at 2.12–2.39 Å
H ×4 at 0.1835 0.8962 0.5807; neighbours 1 O at 0.97 Å
H ×4 at 0.2325 0.9800 0.7573; neighbours 1 O at 0.97 Å
S ×4 at 0.2755 0.8984 0.2084; neighbours 3 O at 1.51–1.55 Å
O ×4 at 0.9707 0.6754 0.5200; neighbours 1 S at 1.55 Å, 2 Mn at 2.12–2.19 Å
O ×4 at 0.3433 0.8397 0.4180; neighbours 1 S at 1.55 Å, 2 Mn at 2.15–2.39 Å
O ×4 at 0.5825 0.8718 0.2107; neighbours 1 S at 1.51 Å, 1 Mn at 2.18 Å
O ×4 at 0.1418 0.5936 0.1918; neighbours 2 H at 0.97 Å, 1 Mn at 2.16 Å
Volume 85.1 Å³ per formula unit, formation energy −1.488 eV/atom